Crystal structures (computed, from a machine-learned potential, ±3 kJ/mol per atom)

Na7Co2O6
Space group Cc (No. 9), 60 atoms in the conventional cell
Cell: a = 14.472 Å, b = 5.757 Å, c = 10.536 Å, β = 105.14 °
Na ×4 at 0.1691 0.5942 0.9040; neighbours 4 O at 2.26–2.36 Å
Na ×4 at 0.2812 0.4629 0.1978; neighbours 5 O at 2.35–2.76 Å
Na ×4 at 0.4381 0.1310 0.3477; neighbours 4 O at 2.25–2.39 Å
Na ×4 at 0.3349 0.9033 0.0944; neighbours 4 O at 2.26–2.37 Å
Na ×4 at 0.4973 0.5700 0.2514; neighbours 4 O at 2.28–2.42 Å
Na ×4 at 0.2310 0.0324 0.8082; neighbours 5 O at 2.41–2.53 Å
Na ×4 at 0.0585 0.6403 0.1520; neighbours 4 O at 2.26–2.42 Å
Co ×4 at 0.3753 0.6124 0.4633; neighbours 3 O at 1.81–1.87 Å
Co ×4 at 0.1231 0.1147 0.0408; neighbours 3 O at 1.77–1.79 Å
O ×4 at 0.1181 0.2750 0.1839; neighbours 1 Co at 1.79 Å, 5 Na at 2.26–2.57 Å
O ×4 at 0.0977 0.2296 0.8781; neighbours 1 Co at 1.78 Å, 5 Na at 2.32–2.51 Å
O ×4 at 0.3776 0.2308 0.8084; neighbours 1 Co at 1.87 Å, 5 Na at 2.26–2.41 Å
O ×4 at 0.1711 0.1672 0.5784; neighbours 1 Co at 1.77 Å, 5 Na at 2.27–2.76 Å
O ×4 at 0.4055 0.7332 0.6271; neighbours 1 Co at 1.81 Å, 5 Na at 2.28–2.40 Å
O ×4 at 0.3234 0.3206 0.4144; neighbours 1 Co at 1.86 Å, 5 Na at 2.25–2.53 Å
Volume 211.8 Å³ per formula unit, formation energy -2150 kJ/mol

Na3Co2O4
Space group Cmcm (No. 63), 36 atoms in the conventional cell
Cell: a = 5.626 Å, b = 8.006 Å, c = 10.273 Å
Na ×8 at 0.5000 0.8555 0.5630; neighbours 6 O at 2.46–2.55 Å
Na ×4 at 0.5000 0.1869 0.7500; neighbours 4 O at 2.26 Å
Co ×4 at 0.0000 0.0000 0.5000; neighbours 4 O at 1.83 Å
Co ×4 at 0.5000 0.5778 0.7500; neighbours 4 O at 1.86 Å
O ×16 at 0.2191 0.0842 0.6144; neighbours 2 Co at 1.83–1.86 Å, 4 Na at 2.26–2.55 Å
Volume 115.7 Å³ per formula unit, formation energy -1256 kJ/mol

Na3Co4O8
Space group Imm2 (No. 44), 30 atoms in the conventional cell
Cell: a = 2.851 Å, b = 21.231 Å, c = 4.901 Å
Na ×4 at 0.5000 0.7498 0.1681; neighbours 6 O at 2.30 Å
Na ×2 at 0.5000 0.5000 0.8246; neighbours 6 O at 2.36–2.42 Å
Co ×4 at 0.5000 0.6256 0.4995; neighbours 6 O at 1.88–1.93 Å
Co ×4 at 0.0000 0.6266 0.0001; neighbours 6 O at 1.88–1.93 Å
O ×4 at 0.5000 0.8263 0.8354; neighbours 3 Co at 1.92 Å, 3 Na at 2.30 Å
O ×4 at 0.0000 0.8258 0.3322; neighbours 3 Co at 1.93 Å, 3 Na at 2.30 Å
O ×4 at 0.0000 0.9171 0.6629; neighbours 3 Co at 1.88 Å, 1 Na at 2.42 Å
O ×4 at 0.5000 0.9189 0.1694; neighbours 3 Co at 1.89–1.90 Å, 2 Na at 2.36 Å
Volume 148.4 Å³ per formula unit, formation energy -2145 kJ/mol

---

Crystal structures (±0.7 kcal/mol per atom)

Na4Co2O5
Space group P2_1/c (No. 14), 44 atoms in the conventional cell
Cell: a = 8.960 Å, b = 5.678 Å, c = 12.543 Å, β = 116.70 °
Na ×4 at 0.3022 0.9225 0.9666; neighbours 5 O at 2.36–2.65 Å
Na ×4 at 0.7958 0.5852 0.9621; neighbours 5 O at 2.39–2.55 Å
Na ×4 at 0.8889 0.1186 0.8652; neighbours 6 O at 2.25–2.76 Å
Na ×4 at 0.3801 0.3718 0.8605; neighbours 6 O at 2.25–2.83 Å
Co ×4 at 0.9620 0.6230 0.8063; neighbours 4 O at 1.78–1.92 Å
Co ×4 at 0.4540 0.8521 0.8007; neighbours 4 O at 1.79–1.89 Å
O ×4 at 0.0462 0.7661 0.9477; neighbours 1 Co at 1.78 Å, 5 Na at 2.25–2.55 Å
O ×4 at 0.0900 0.3618 0.8139; neighbours 2 Co at 1.85–1.92 Å, 4 Na at 2.40–2.76 Å
O ×4 at 0.5389 0.7344 0.9487; neighbours 1 Co at 1.79 Å, 5 Na at 2.25–2.47 Å
O ×4 at 0.6013 0.0968 0.8074; neighbours 2 Co at 1.89 Å, 4 Na at 2.35–2.83 Å
O ×4 at 0.7473 0.5060 0.7551; neighbours 2 Co at 1.84–1.86 Å, 4 Na at 2.47–2.65 Å
Volume 142.5 Å³ per formula unit, formation energy −375 kcal/mol

NaCo3O6
Space group P1 (No. 1), 10 atoms in the conventional cell
Cell: a = 4.742 Å, b = 5.182 Å, c = 5.268 Å, α = 63.87 °, β = 69.10 °, γ = 66.07 °
Na ×1 at 0.4343 0.1641 0.1972; neighbours 8 O at 2.24–3.02 Å
Co ×1 at 0.1217 0.9367 0.0009; neighbours 5 O at 1.74–2.18 Å
Co ×1 at 0.7219 0.4696 0.3164; neighbours 4 O at 1.78–1.95 Å
Co ×1 at 0.0252 0.6820 0.6429; neighbours 6 O at 1.83–1.99 Å
O ×1 at 0.8760 0.0759 0.3778; neighbours 3 Co at 1.78–2.18 Å, 2 Na at 2.40–2.63 Å
O ×1 at 0.1904 0.2864 0.8475; neighbours 2 Co at 1.74–1.83 Å, 1 Na at 2.24 Å
O ×1 at 0.6698 0.5669 0.6505; neighbours 1 O at 1.47 Å, 2 Co at 1.95–1.99 Å, 2 Na at 2.86–3.02 Å
O ×1 at 0.2823 0.5886 0.3073; neighbours 3 Co at 1.89–1.93 Å, 1 Na at 2.29 Å
O ×1 at 0.8141 0.7898 0.9883; neighbours 3 Co at 1.86–1.94 Å, 1 Na at 2.42 Å
O ×1 at 0.3590 0.7975 0.6505; neighbours 1 O at 1.47 Å, 2 Co at 1.92–2.06 Å, 1 Na at 2.32 Å
Volume 103.7 Å³ per formula unit, formation energy −237 kcal/mol